## Crystal structure (calculated, machine-learned potential, ±0.05 eV/atom)

TmAg2Al
Space group Fm-3m (No. 225), 16 atoms in the conventional cell
Cell: a = 6.709 Å
Tm ×4 at 0.0000 0.5000 0.0000; neighbours 8 Ag at 2.90 Å, 6 Al at 3.35 Å, 12 Tm at 4.74 Å
Al ×4 at 0.0000 0.0000 0.0000; neighbours 8 Ag at 2.90 Å, 6 Tm at 3.35 Å
Ag ×8 at 0.7500 0.2500 0.2500; neighbours 4 Al at 2.90 Å, 4 Tm at 2.90 Å, 6 Ag at 3.35 Å
Volume 75.5 Å³ per formula unit, formation energy −0.319 eV/atom
Same arrangement of atoms: SmLuRu2, PmHoRh2, TmThOs2


## Crystal structures (±5 kJ/mol per atom)

### Li2Ti7O15
Space group C2/m (No. 12), 48 atoms in the conventional cell
Cell: a = 17.831 Å, b = 2.959 Å, c = 9.403 Å, β = 98.48 °
Li ×4 at 0.1604 0.0000 0.7270
Ti ×4 at 0.1884 0.0000 0.4008
Ti ×4 at 0.3174 0.0000 0.9467
Ti ×4 at 0.0045 0.5000 0.6613
Ti ×2 at 0.0000 0.0000 0.0000
O ×4 at 0.0135 0.0000 0.2101
O ×4 at 0.2005 0.0000 0.9257
O ×4 at 0.1861 0.0000 0.1861
O ×4 at 0.2317 0.0000 0.5987
O ×4 at 0.3763 0.0000 0.6028
O ×4 at 0.4266 0.0000 0.9932
O ×4 at 0.4008 0.0000 0.2998
O ×2 at 0.5000 0.5000 0.5000
Volume 245.3 Å³ per formula unit, formation energy -7235 kJ/mol

---

### SiO2
Space group I4_1/acd (No. 142), 96 atoms in the conventional cell, origin choice 2
Cell: a = 8.866 Å, c = 15.888 Å
Si ×32 at 0.5493 0.4715 0.1562
O ×32 at 0.1742 0.6619 0.1550
O ×16 at 0.6241 0.3741 0.3750
O ×16 at 0.9870 0.5000 0.2500
Volume 39.0 Å³ per formula unit, formation energy -915 kJ/mol

---

### Ni5CrP6O24
Space group P1 (No. 1), 36 atoms in the conventional cell
Cell: a = 8.104 Å, b = 8.250 Å, c = 8.263 Å, α = 119.67 °, β = 90.35 °, γ = 118.97 °
Cr ×1 at 0.8580 0.2839 0.1374
Ni ×1 at 1.0000 0.9989 0.9993
Ni ×1 at 0.3651 0.2811 0.6391
Ni ×1 at 0.4995 0.9996 0.5006
Ni ×1 at 0.1401 0.7170 0.8601
Ni ×1 at 0.6396 0.7223 0.3627
P ×1 at 0.4544 0.2178 0.9644
P ×1 at 0.7512 0.5072 0.5437
P ×1 at 0.0388 0.7864 0.2470
P ×1 at 0.9640 0.2011 0.7449
P ×1 at 0.2510 0.4970 0.4619
P ×1 at 0.5430 0.7915 0.0414
O ×1 at 0.7039 0.6563 0.5277
O ×1 at 0.8696 0.8118 0.2952
O ×1 at 0.4854 0.4313 0.1368
O ×1 at 0.2472 0.0308 0.9261
O ×1 at 0.6142 0.1783 0.0011
O ×1 at 0.4728 0.2034 0.7707
O ×1 at 0.9057 0.6751 0.7523
O ×1 at 0.5746 0.3036 0.5347
O ×1 at 0.9921 0.4178 0.8067
O ×1 at 0.2321 0.9415 0.4165
O ×1 at 0.9211 0.1448 0.8999
O ×1 at 0.1868 0.6240 0.6191
O ×1 at 0.8252 0.3984 0.3845
O ×1 at 0.0714 0.8401 0.0906
O ×1 at 0.7626 0.0273 0.5661
O ×1 at 0.9855 0.5476 0.1609
O ×1 at 0.4300 0.6983 0.4653
O ×1 at 0.0977 0.3338 0.2510
O ×1 at 0.5330 0.8055 0.2383
O ×1 at 0.3873 0.8348 0.0133
O ×1 at 0.7544 0.9904 0.0879
O ×1 at 0.5207 0.5839 0.8789
O ×1 at 0.1302 0.1724 0.6965
O ×1 at 0.2917 0.3452 0.4777
Volume 397.4 Å³ per formula unit, formation energy -6540 kJ/mol

---

### Pd13Sn9
Space group P3_121 (No. 152), 66 atoms in the conventional cell
Cell: a = 8.755 Å, c = 16.921 Å
Sn ×6 at 0.1966 0.3018 0.5844
Sn ×6 at 0.6106 0.3017 0.5782
Sn ×3 at 0.4989 0.0000 0.3333
Sn ×6 at 0.1132 0.3097 0.9111
Sn ×6 at 0.3350 0.1674 0.7556
Pd ×6 at 0.1568 0.3387 0.7476
Pd ×3 at 0.5013 0.0000 0.8333
Pd ×6 at 0.3417 0.1804 0.9245
Pd ×3 at 0.9997 0.0000 0.8333
Pd ×6 at 0.4998 0.9960 0.6656
Pd ×6 at 0.3164 0.6542 0.5874
Pd ×3 at 0.9960 0.0000 0.3333
Pd ×6 at 0.0046 0.5087 0.8306
Volume 374.4 Å³ per formula unit, formation energy -1344 kJ/mol

---

### SrMgO2
Space group P-4m2 (No. 115), 4 atoms in the conventional cell
Cell: a = 3.985 Å, c = 3.590 Å
Sr ×1 at 0.5000 0.5000 0.5000
Mg ×1 at 0.0000 0.0000 0.0000
O ×2 at 0.0000 0.5000 0.1192
Volume 57.0 Å³ per formula unit, formation energy -1084 kJ/mol

---

### VPtGa
Space group F-43m (No. 216), 12 atoms in the conventional cell
Cell: a = 5.836 Å
V ×4 at 0.2500 0.2500 0.7500
Ga ×4 at 0.5000 0.5000 0.5000
Pt ×4 at 0.0000 0.0000 0.0000
Volume 49.7 Å³ per formula unit, formation energy -15 kJ/mol
Same arrangement of atoms: MnFeTe, TiNiGe, ScAuGe, CoMnS